Relaxed crystal structures (calculated, from a machine-learned potential, ±0.05 eV/atom)

### CaCrAs2O7
Space group P2_1/c (No. 14), 44 atoms in the conventional cell
Cell: a = 7.393 Å, b = 9.007 Å, c = 9.433 Å, β = 111.11 °
Ca ×4 at 0.7556 0.0648 0.9173; neighbours 7 O at 2.30–3.14 Å
Cr ×4 at 0.2876 0.9444 0.6745; neighbours 5 O at 2.02–2.34 Å
As ×4 at 0.9273 0.7625 0.7406; neighbours 4 O at 1.66–1.75 Å
As ×4 at 0.5307 0.7084 0.9622; neighbours 4 O at 1.65–1.75 Å
O ×4 at 0.3706 0.7042 0.0491; neighbours 1 As at 1.67 Å, 1 Cr at 2.02 Å, 1 Ca at 2.35 Å
O ×4 at 0.8502 0.5890 0.7343; neighbours 1 As at 1.66 Å, 1 Cr at 2.03 Å, 1 Ca at 3.14 Å
O ×4 at 0.9452 0.8652 0.8911; neighbours 1 As at 1.66 Å, 2 Ca at 2.35–2.38 Å
O ×4 at 0.7558 0.8537 0.5860; neighbours 2 As at 1.75 Å
O ×4 at 0.4949 0.9179 0.3258; neighbours 1 As at 1.67 Å, 1 Cr at 2.03 Å, 1 Ca at 2.38 Å
O ×4 at 0.1311 0.7335 0.2026; neighbours 1 As at 1.67 Å, 1 Cr at 2.05 Å, 1 Ca at 2.44 Å
O ×4 at 0.5334 0.6193 0.4035; neighbours 1 As at 1.65 Å, 1 Ca at 2.30 Å, 1 Cr at 2.34 Å
Volume 146.5 Å³ per formula unit, formation energy -2.052 eV/atom

### NdH2ClO2
Space group P2_1/m (No. 11), 12 atoms in the conventional cell
Cell: a = 6.158 Å, b = 3.858 Å, c = 6.777 Å, β = 113.34 °
Nd ×2 at 0.3122 0.2500 0.6352; neighbours 6 O at 2.41–2.47 Å, 3 Cl at 2.98–3.08 Å
H ×2 at 0.7042 0.7500 0.8063; neighbours 1 O at 0.97 Å
H ×2 at 0.1141 0.7500 0.2818; neighbours 1 O at 0.96 Å
Cl ×2 at 0.2456 0.7500 0.9409; neighbours 3 Nd at 2.98–3.08 Å
O ×2 at 0.8982 0.2500 0.5806; neighbours 1 H at 0.96 Å, 3 Nd at 2.43–2.46 Å
O ×2 at 0.4247 0.2500 0.3334; neighbours 1 H at 0.97 Å, 3 Nd at 2.41–2.47 Å
Volume 73.9 Å³ per formula unit, formation energy -2.340 eV/atom

### La3B2N4
Space group Immm (No. 71), 18 atoms in the conventional cell
Cell: a = 3.615 Å, b = 6.404 Å, c = 10.950 Å
La ×4 at 0.0000 0.0000 0.2010; neighbours 6 N at 2.53–2.60 Å
La ×2 at 0.0000 0.5000 0.0000; neighbours 8 N at 2.72 Å
B ×4 at 0.0000 0.3576 0.5000; neighbours 2 N at 1.48 Å, 1 B at 1.82 Å
N ×8 at 0.5000 0.7450 0.1176; neighbours 1 B at 1.48 Å, 5 La at 2.53–2.72 Å
Volume 126.7 Å³ per formula unit, formation energy -1.407 eV/atom

### Sr4CoIr3O12
Space group P-1 (No. 2), 20 atoms in the conventional cell
Cell: a = 5.510 Å, b = 5.566 Å, c = 7.829 Å, α = 89.84 °, β = 89.22 °, γ = 89.84 °
Sr ×2 at 0.4862 0.4933 0.2382; neighbours 12 O at 2.44–3.28 Å
Sr ×2 at 0.9847 0.9948 0.2399; neighbours 12 O at 2.46–3.38 Å
Co ×1 at 0.5000 0.0000 0.0000; neighbours 6 O at 1.99–2.02 Å
Ir ×1 at 0.0000 0.5000 0.5000; neighbours 6 O at 1.99–2.02 Å
Ir ×1 at 0.5000 0.0000 0.5000; neighbours 6 O at 1.93–2.01 Å
Ir ×1 at 0.0000 0.5000 0.0000; neighbours 6 O at 1.94–1.99 Å
O ×2 at 0.2416 0.7513 0.0182; neighbours 1 Ir at 1.94 Å, 1 Co at 1.99 Å, 4 Sr at 2.61–2.84 Å
O ×2 at 0.6942 0.6960 0.4694; neighbours 2 Ir at 2.01 Å, 4 Sr at 2.44–3.38 Å
O ×2 at 0.8060 0.1940 0.5192; neighbours 2 Ir at 2.01 Å, 4 Sr at 2.46–3.28 Å
O ×2 at 0.2550 0.2594 0.9711; neighbours 1 Ir at 1.95 Å, 1 Co at 1.99 Å, 4 Sr at 2.56–2.95 Å
O ×2 at 0.0216 0.4377 0.2498; neighbours 2 Ir at 1.99 Å, 4 Sr at 2.48–3.11 Å
O ×2 at 0.4965 0.0427 0.2558; neighbours 1 Ir at 1.93 Å, 1 Co at 2.02 Å, 4 Sr at 2.51–3.06 Å
Volume 240.1 Å³ per formula unit, formation energy -1.863 eV/atom